## Crystal structure (calculated, machine-learned potential, ±0.07 eV per atom)

### LuThRh8B8
Space group P-4m2 (No. 115), 18 atoms in the conventional cell
Cell: a = 5.301 Å, c = 7.449 Å
Lu ×1 at 0.0000 0.0000 0.0000; neighbours 12 Rh at 2.92–3.14 Å, 12 B at 3.01–3.15 Å
Th ×1 at 0.5000 0.5000 0.5000; neighbours 12 Rh at 2.98–3.17 Å, 12 B at 3.01–3.15 Å
B ×4 at 0.8300 0.5000 0.1488; neighbours 1 B at 1.80 Å, 5 Rh at 2.20 Å, 2 Lu at 3.01 Å, 1 Th at 3.15 Å
B ×4 at 0.0000 0.3320 0.6500; neighbours 1 B at 1.78 Å, 5 Rh at 2.20–2.27 Å, 2 Th at 3.01 Å, 1 Lu at 3.15 Å
Rh ×4 at 0.2494 0.5000 0.8582; neighbours 5 B at 2.20–2.22 Å, 6 Rh at 2.64–3.07 Å, 1 Th at 2.98 Å, 2 Lu at 3.14 Å
Rh ×4 at 0.0000 0.7515 0.3504; neighbours 5 B at 2.20–2.27 Å, 6 Rh at 2.63–3.07 Å, 1 Lu at 2.92 Å, 2 Th at 3.17 Å
Volume 209.3 Å³ per formula unit, formation energy -10.26 eV per formula unit
Same arrangement of atoms: YLuIr8B8